Relaxed crystal structure (computed, machine-learned potential, ±0.03 eV/atom)

### Pb3BP3O12
Space group Pbca (No. 61), 152 atoms in the conventional cell
Cell: a = 6.924 Å, b = 21.653 Å, c = 13.980 Å
B ×8 at 0.7897 0.3360 0.4906
P ×8 at 0.9496 0.4240 0.3793
P ×8 at 0.6211 0.0939 0.1305
P ×8 at 0.0242 0.2466 0.5782
Pb ×8 at 0.6515 0.0822 0.3757
Pb ×8 at 0.4316 0.4465 0.3667
Pb ×8 at 0.0147 0.2521 0.3176
O ×8 at 0.1014 0.4317 0.4572
O ×8 at 0.8040 0.4770 0.3762
O ×8 at 0.0522 0.4132 0.2846
O ×8 at 0.8186 0.3653 0.3986
O ×8 at 0.5302 0.1448 0.1910
O ×8 at 0.7928 0.1214 0.0707
O ×8 at 0.7112 0.0432 0.1921
O ×8 at 0.4723 0.0649 0.0632
O ×8 at 0.1833 0.2740 0.6392
O ×8 at 0.1034 0.1955 0.5095
O ×8 at 0.8603 0.2235 0.6397
O ×8 at 0.9540 0.2934 0.5009
Volume 262.0 Å³ per formula unit, formation energy -2.230 eV/atom